# Relaxed crystal structures (computed, ±0.05 eV per atom)

### ScTiCo2
Space group P4/mmm (No. 123), 4 atoms in the conventional cell
Cell: a = 4.332 Å, c = 3.045 Å
Sc ×1 at 0.5000 0.5000 0.5000; neighbours 8 Co at 2.65 Å, 2 Sc at 3.05 Å, 4 Ti at 3.06 Å
Ti ×1 at 0.0000 0.0000 0.5000; neighbours 8 Co at 2.65 Å, 2 Ti at 3.05 Å, 4 Sc at 3.06 Å
Co ×2 at 0.5000 0.0000 0.0000; neighbours 4 Sc at 2.65 Å, 4 Ti at 2.65 Å, 6 Co at 3.05–3.06 Å
Volume 57.1 Å³ per formula unit, formation energy -1.45 eV per formula unit
Same arrangement of atoms: Zr2TcTl, MoMn2Rh, Nb2MoOs, Ta2MnFe

### Ta4N5
Space group I4/m (No. 87), 18 atoms in the conventional cell
Cell: a = 6.846 Å, c = 4.259 Å
Ta ×8 at 0.6053 0.7835 0.0000; neighbours 6 N at 2.07–2.21 Å
N ×2 at 0.5000 0.5000 0.0000; neighbours 4 Ta at 2.07 Å
N ×8 at 0.3076 0.9084 0.0000; neighbours 5 Ta at 2.14–2.21 Å
Volume 99.8 Å³ per formula unit, formation energy -10.29 eV per formula unit
Same arrangement of atoms: Nb4N5

### KNaV4H4O11
Space group C2/c (No. 15), 84 atoms in the conventional cell
Cell: a = 8.255 Å, b = 15.394 Å, c = 8.360 Å, β = 90.42 °
K ×4 at 0.5000 0.0116 0.7500; neighbours 8 O at 2.69–2.95 Å
Na ×4 at 0.5000 0.3470 0.7500; neighbours 6 O at 2.32–2.46 Å
V ×8 at 0.7067 0.2903 0.3433; neighbours 5 O at 1.63–2.02 Å
V ×8 at 0.5973 0.2037 0.0378; neighbours 5 O at 1.62–2.04 Å
H ×8 at 0.8373 0.0118 0.8135; neighbours 1 O at 0.97 Å
H ×8 at 0.3144 0.4526 0.9634; neighbours 1 O at 0.97 Å
O ×8 at 0.8947 0.2483 0.4608; neighbours 3 V at 1.93 Å, 1 Na at 2.46 Å
O ×8 at 0.7911 0.2455 0.1445; neighbours 3 V at 1.93–1.95 Å, 1 Na at 2.40 Å
O ×4 at 0.5000 0.2414 0.2500; neighbours 4 V at 2.02–2.04 Å
O ×8 at 0.7075 0.3958 0.3334; neighbours 1 V at 1.63 Å, 1 K at 2.89 Å
O ×8 at 0.5965 0.0992 0.0204; neighbours 1 V at 1.62 Å, 2 K at 2.69–2.74 Å
O ×8 at 0.3259 0.4521 0.8482; neighbours 2 H at 0.97 Å, 1 Na at 2.32 Å, 1 K at 2.95 Å
Volume 265.6 Å³ per formula unit, formation energy -44.28 eV per formula unit

### Mg2AuHg
Space group Fm-3m (No. 225), 16 atoms in the conventional cell
Cell: a = 6.645 Å
Mg ×8 at 0.7500 0.2500 0.2500; neighbours 4 Hg at 2.88 Å, 4 Au at 2.88 Å, 6 Mg at 3.32 Å
Hg ×4 at 0.0000 0.0000 0.5000; neighbours 8 Mg at 2.88 Å, 6 Au at 3.32 Å
Au ×4 at 0.5000 0.0000 0.5000; neighbours 8 Mg at 2.88 Å, 6 Hg at 3.32 Å
Volume 73.3 Å³ per formula unit, formation energy -1.63 eV per formula unit
Same arrangement of atoms: V2ReOs, LiNbRu2, LiCu2Ga, Y2RuCu

### MgPd2In
Space group Fm-3m (No. 225), 16 atoms in the conventional cell
Cell: a = 6.356 Å
Mg ×4 at 0.5000 0.5000 0.5000; neighbours 8 Pd at 2.75 Å, 6 In at 3.18 Å
In ×4 at 0.0000 0.0000 0.0000; neighbours 8 Pd at 2.75 Å, 6 Mg at 3.18 Å
Pd ×8 at 0.2500 0.2500 0.7500; neighbours 4 Mg at 2.75 Å, 4 In at 2.75 Å, 6 Pd at 3.18 Å
Volume 64.2 Å³ per formula unit, formation energy -3.02 eV per formula unit
Same arrangement of atoms: TaNbRe2, Sc2CuAu, Hf2FeCo, CaScRh2

### KMgAlMo2O8
Space group P1 (No. 1), 13 atoms in the conventional cell
Cell: a = 5.559 Å, b = 5.598 Å, c = 6.029 Å, α = 76.14 °, β = 83.79 °, γ = 85.78 °
K ×1 at 0.9765 0.0587 0.4634; neighbours 8 O at 2.56–2.99 Å
Mg ×1 at 0.8574 0.4353 0.8619; neighbours 5 O at 1.96–2.16 Å
Al ×1 at 0.1240 0.8781 0.9969; neighbours 4 O at 1.73–1.79 Å
Mo ×1 at 0.3802 0.4143 0.7012; neighbours 5 O at 1.73–2.07 Å, 1 Mo at 2.60 Å
Mo ×1 at 0.5835 0.6426 0.3055; neighbours 5 O at 1.77–2.07 Å, 1 Mo at 2.60 Å
O ×1 at 0.7140 0.4039 0.1783; neighbours 1 Mo at 1.77 Å, 1 Mg at 1.96 Å, 1 K at 2.71 Å
O ×1 at 0.3610 0.8740 0.1728; neighbours 1 Al at 1.77 Å, 1 Mo at 1.82 Å, 1 K at 2.90 Å
O ×1 at 0.8548 0.8371 0.1698; neighbours 1 Al at 1.73 Å, 1 Mo at 1.92 Å, 1 K at 2.56 Å
O ×1 at 0.6098 0.1958 0.7810; neighbours 1 Mo at 1.73 Å, 1 Mg at 2.16 Å, 1 K at 2.84 Å
O ×1 at 0.2869 0.4279 0.4117; neighbours 2 Mo at 1.86–2.07 Å, 1 K at 2.73 Å
O ×1 at 0.6476 0.6686 0.6116; neighbours 2 Mo at 1.96–2.07 Å, 1 Mg at 2.13 Å, 1 K at 2.87 Å
O ×1 at 0.1114 0.1812 0.8283; neighbours 1 Al at 1.76 Å, 1 Mg at 1.96 Å, 1 Mo at 2.02 Å, 1 K at 2.65 Å
O ×1 at 0.1594 0.6491 0.8323; neighbours 1 Al at 1.79 Å, 1 Mo at 1.98 Å, 1 Mg at 2.10 Å, 1 K at 2.99 Å
Volume 180.9 Å³ per formula unit, formation energy -30.57 eV per formula unit